# Relaxed crystal structure (calculated, machine-learned potential, ±0.03 eV/atom)

BaBi4Br2O6
Space group I4/mmm (No. 139), 26 atoms in the conventional cell
Cell: a = 3.947 Å, c = 32.006 Å
Ba ×2 at 0.5000 0.5000 0.0000
Bi ×4 at 0.0000 0.0000 0.0860
Bi ×4 at 0.5000 0.5000 0.2882
Br ×4 at 0.0000 0.0000 0.3356
O ×8 at 0.5000 0.0000 0.4429
O ×4 at 0.0000 0.5000 0.2500
Volume 249.3 Å³ per formula unit, formation energy -1.409 eV/atom